Relaxed crystal structures (computed, ±6 kJ/mol per atom)

ThMnAl
Space group Imma (No. 74), 12 atoms in the conventional cell
Cell: a = 5.623 Å, b = 5.624 Å, c = 7.809 Å
Th ×4 at 0.0000 0.7500 0.1316
Mn ×4 at 0.5000 0.5000 0.0000
Al ×4 at 0.7500 0.2500 0.2500
Volume 61.7 Å³ per formula unit, formation energy -79 kJ/mol

ThMn4Al8
Space group I4/mmm (No. 139), 26 atoms in the conventional cell
Cell: a = 8.904 Å, c = 5.189 Å
Th ×2 at 0.5000 0.5000 0.5000
Mn ×8 at 0.2500 0.2500 0.7500
Al ×8 at 0.0000 0.3445 0.0000
Al ×8 at 0.0000 0.7744 0.5000
Volume 205.7 Å³ per formula unit, formation energy -422 kJ/mol
Same arrangement of atoms: SmCu4Al8, CeMn4Al8, NdMn4Al8, LuCu4Al8

Ti2MnAl
Space group F-43m (No. 216), 16 atoms in the conventional cell
Cell: a = 6.249 Å
Ti ×4 at 0.5000 0.5000 0.5000
Ti ×4 at 0.7500 0.2500 0.2500
Mn ×4 at 0.0000 0.0000 0.0000
Al ×4 at 0.7500 0.2500 0.7500
Volume 61.0 Å³ per formula unit, formation energy -87 kJ/mol
Same arrangement of atoms: Mg2WPb, ScAg2Tl, WMnIn2, Ti2MnSn